Polymorphs of Pd3Bi2S2 (calculated, from a machine-learned potential, ±5 kJ/mol)

A) R-3m, 140.4 Å³ per formula unit, energy above the lowest 35.7 kJ/mol; a = 6.040 Å, c = 13.327 Å
   Bi (0.333, 0.667, 0.667): 6 Pd at 2.82 Å
   Bi (0.667, 0.333, 0.833): 2 S at 2.89 Å
   Pd (0.167, 0.833, 0.833): 2 S at 2.34 Å, 2 Bi at 2.82 Å
   S (0.667, 0.333, 0.617): 3 Pd at 2.34 Å, 1 Bi at 2.89 Å

B) C2/m, 142.4 Å³ per formula unit, energy above the lowest 5.7 kJ/mol; a = 11.654 Å, b = 8.309 Å, c = 8.264 Å, β = 134.6 °
   Bi (0.248, 0.500, 0.738): 6 Pd at 2.71–2.92 Å
   Bi (0.266, 0.500, 0.271): 1 Pd at 2.86 Å, 2 S at 3.27 Å
   Pd (0.750, 0.250, 0.500): 2 S at 2.34 Å, 2 Bi at 2.88 Å
   Pd (0.472, 0.500, 0.198): 2 S at 2.33 Å, 3 Bi at 2.71–2.92 Å
   Pd (0.000, 0.272, 0.500): 2 S at 2.34 Å, 2 Bi at 2.79 Å
   S (0.971, 0.280, 0.191): 3 Pd at 2.33 Å, 1 Bi at 3.27 Å

C) P1, 139.9 Å³ per formula unit, energy above the lowest 82.6 kJ/mol; a = 4.268 Å, b = 5.270 Å, c = 6.352 Å, α = 94.0 °, β = 100.0 °, γ = 93.7 °
   Bi (0.418, 0.314, 0.242): 2 S at 3.16–3.41 Å
   Bi (0.349, 0.824, 0.848): 4 S at 2.84–3.35 Å
   Pd (0.875, 0.497, 0.978): 2 S at 2.34 Å
   Pd (0.993, 0.504, 0.502): 2 S at 2.34 Å
   Pd (0.514, 0.869, 0.460): 3 S at 2.47–2.49 Å
   S (0.890, 0.172, 0.711): 3 Pd at 2.34–2.47 Å, 2 Bi at 2.84–3.13 Å
   S (0.961, 0.821, 0.258): 4 Pd at 2.34–2.49 Å, 4 Bi at 3.16–3.41 Å

D) I2_13, 141.4 Å³ per formula unit, energy above the lowest 0.0 kJ/mol; a = 8.270 Å
   Bi (0.746, 0.254, 0.754): 1 S at 3.21 Å
   Pd (0.750, 0.529, 0.000): 2 S at 2.33 Å
   S (0.470, 0.530, 0.030): 3 Pd at 2.33 Å, 1 Bi at 3.21 Å


Lowest-energy products of mixtures of solids, 0 K

PdBr2 + W ⟶ Pd + WBr2   −9 ± 1.8 kcal/mol
DyCl3 + CoCl2: no products of lower energy found
PdTe + Y2Te3: no products of lower energy found
Dy2Se3 + BeSe: no products of lower energy found
2 GeCl4 + 3 Nb ⟶ 2 Ge + Nb3Cl8   −124 ± 6 kcal/mol
Gd2Se3 + Ho2Se3: no products of lower energy found
LuBr3 + Zr: no products of lower energy found
ErCl3 + TlCl3: no products of lower energy found
PbF2 + Au: no products of lower energy found
2 WBr6 + 3 Hf ⟶ 2 W + 3 HfBr4   −366 ± 8 kcal/mol


Crystal structure (±0.7 kcal/mol per atom)

### PdBi14Br16
Space group P-1 (No. 2), 31 atoms in the conventional cell
Cell: a = 10.720 Å, b = 10.899 Å, c = 10.984 Å, α = 118.39 °, β = 108.52 °, γ = 91.80 °
Bi ×2; neighbours 3 Br at 3.40–3.51 Å
Bi ×2; neighbours 4 Br at 3.42–3.58 Å
Bi ×2; neighbours 3 Br at 3.49–3.57 Å
Bi ×2; neighbours 2 Br at 3.53 Å
Bi ×2; neighbours 1 Br at 3.44 Å
Bi ×2; neighbours 6 Br at 2.72–3.13 Å
Bi ×2; neighbours 6 Br at 2.69–3.19 Å
Pd ×1
Br ×2; neighbours 3 Bi at 2.75–3.51 Å
Br ×2; neighbours 2 Bi at 2.72–3.57 Å
Br ×2; neighbours 2 Bi at 2.73–3.19 Å
Br ×2; neighbours 4 Bi at 2.94–3.55 Å
Br ×2; neighbours 3 Bi at 2.86–3.53 Å
Br ×2; neighbours 3 Bi at 2.69–3.58 Å
Br ×2; neighbours 4 Bi at 2.87–3.55 Å
Br ×2; neighbours 4 Bi at 2.73–3.54 Å
Volume 1044.7 Å³ per formula unit, formation energy -348 kcal/mol